# Relaxed crystal structures (calculated, ±5 kJ/mol per atom)

### AgH6C4N2O2
Space group P2/c (No. 13), 60 atoms in the conventional cell
Cell: a = 6.336 Å, b = 6.714 Å, c = 12.344 Å, β = 96.10 °
Ag ×2 at 0.5000 0.0000 0.0000
Ag ×2 at 0.0000 0.3098 0.2500
H ×4 at 0.3587 0.9850 0.2494
H ×4 at 0.2752 0.5472 0.0800
H ×4 at 0.1539 0.7382 0.1522
H ×4 at 0.8079 0.7381 0.1531
H ×4 at 0.6572 0.5469 0.0816
H ×4 at 0.4852 0.2985 0.1772
C ×2 at 0.5000 0.8923 0.2500
C ×4 at 0.2928 0.6425 0.1518
C ×4 at 0.6699 0.6418 0.1536
C ×2 at 0.5000 0.3911 0.2500
C ×4 at 0.0132 0.0763 0.0486
N ×4 at 0.4813 0.7692 0.1507
N ×4 at 0.3074 0.5144 0.2491
O ×4 at 0.8580 0.0945 0.1040
O ×4 at 0.8155 0.8315 0.9345
Volume 130.5 Å³ per formula unit, formation energy -387 kJ/mol

---

### AgH9C2N2O2
Space group P2_1/c (No. 14), 64 atoms in the conventional cell
Cell: a = 8.035 Å, b = 12.272 Å, c = 6.030 Å, β = 107.89 °
Ag ×4 at 0.1221 0.2746 0.7746
H ×4 at 0.4096 0.3992 0.8217
H ×4 at 0.2875 0.4611 0.9559
H ×4 at 0.2332 0.4638 0.6722
H ×4 at 0.0463 0.0623 0.7445
H ×4 at 0.9104 0.1229 0.8541
H ×4 at 0.8745 0.1260 0.5712
H ×4 at 0.5617 0.3855 0.2645
H ×4 at 0.4204 0.3634 0.4372
H ×4 at 0.5785 0.2645 0.4273
C ×4 at 0.6873 0.4025 0.6349
C ×4 at 0.5524 0.3519 0.4273
N ×4 at 0.2825 0.4144 0.8137
N ×4 at 0.9708 0.1309 0.7280
O ×4 at 0.8301 0.4332 0.6076
O ×4 at 0.6529 0.4091 0.8246
Volume 141.4 Å³ per formula unit, formation energy -739 kJ/mol